Relaxed crystal structures (computed, from a machine-learned potential, ±0.05 eV per atom)

### LiCr2N3
Space group Cmc2_1 (No. 36), 24 atoms in the conventional cell
Cell: a = 9.585 Å, b = 5.596 Å, c = 4.890 Å
Li ×4 at 0.5000 0.1644 0.9743; neighbours 4 N at 2.08–2.13 Å
Cr ×8 at 0.6656 0.6670 0.9853; neighbours 4 N at 1.79–1.88 Å
N ×8 at 0.1840 0.1488 0.3681; neighbours 3 Cr at 1.86–1.88 Å, 1 Li at 2.12 Å
N ×4 at 0.5000 0.2025 0.4068; neighbours 2 Cr at 1.79 Å, 2 Li at 2.08–2.13 Å
Volume 65.6 Å³ per formula unit, formation energy −2.17 eV per formula unit

---

### LiCrN2
Space group I-42d (No. 122), 16 atoms in the conventional cell
Cell: a = 4.556 Å, c = 8.387 Å
Li ×4 at 0.5000 0.0000 0.7500; neighbours 4 N at 2.08 Å
Cr ×4 at 0.0000 0.5000 0.7500; neighbours 4 N at 1.78 Å
N ×8 at 0.2500 0.6939 0.8750; neighbours 2 Cr at 1.78 Å, 2 Li at 2.08 Å
Volume 43.5 Å³ per formula unit, formation energy −1.38 eV per formula unit
Same arrangement of atoms: AlInN2, AgFeS2, MgSiAs2, AgGaSe2

---

### Li2CrN2
Space group P-3m1 (No. 164), 5 atoms in the conventional cell
Cell: a = 2.988 Å, c = 5.327 Å
Li ×2 at 0.6667 0.3333 0.3638; neighbours 4 N at 1.91–2.28 Å
Cr ×1 at 0.0000 0.0000 0.0000; neighbours 6 N at 2.05 Å
N ×2 at 0.6667 0.3333 0.7915; neighbours 4 Li at 1.91–2.28 Å, 3 Cr at 2.05 Å
Volume 41.2 Å³ per formula unit, formation energy −2.43 eV per formula unit
Same arrangement of atoms: Li2TiN2

---

### Li14Cr2N8O
Space group P-3 (No. 147), 25 atoms in the conventional cell
Cell: a = 5.749 Å, c = 8.131 Å
Li ×6 at 0.9291 0.3044 0.0906; neighbours 4 N at 2.03–2.11 Å
Li ×6 at 0.3504 0.3107 0.4140; neighbours 1 O at 2.03 Å, 3 N at 2.06–2.12 Å
Li ×2 at 0.0000 0.0000 0.2577; neighbours 1 O at 1.97 Å, 3 N at 2.09 Å
Cr ×2 at 0.6667 0.3333 0.7602; neighbours 4 N at 1.74 Å
N ×6 at 0.9399 0.3067 0.8314; neighbours 1 Cr at 1.75 Å, 6 Li at 2.03–2.11 Å
N ×2 at 0.6667 0.3333 0.5463; neighbours 1 Cr at 1.74 Å, 6 Li at 2.06–2.12 Å
O ×1 at 0.0000 0.0000 0.5000; neighbours 8 Li at 1.97–2.03 Å
Volume 232.7 Å³ per formula unit, formation energy −21.62 eV per formula unit

Relaxed crystal structures (±5 kJ/mol per atom)

Li2Sr6Cr2N8O
Space group P-1 (No. 2), 19 atoms in the conventional cell
Cell: a = 6.132 Å, b = 6.821 Å, c = 7.491 Å, α = 82.16 °, β = 75.03 °, γ = 70.07 °
Sr ×2; neighbours 7 N at 2.64–3.33 Å, 1 O at 2.73 Å
Sr ×2; neighbours 1 O at 2.43 Å, 5 N at 2.56–2.81 Å
Sr ×2; neighbours 6 N at 2.54–2.65 Å
Li ×2; neighbours 1 O at 1.94 Å, 3 N at 2.04–2.18 Å
Cr ×2; neighbours 4 N at 1.74–1.77 Å
N ×2; neighbours 1 Cr at 1.77 Å, 5 Sr at 2.62–2.78 Å
N ×2; neighbours 1 Cr at 1.76 Å, 5 Sr at 2.54–2.88 Å
N ×2; neighbours 1 Cr at 1.75 Å, 1 Li at 2.04 Å, 4 Sr at 2.64–2.84 Å
N ×2; neighbours 1 Cr at 1.74 Å, 2 Li at 2.06–2.18 Å, 4 Sr at 2.63–3.33 Å
O ×1; neighbours 2 Li at 1.94 Å, 4 Sr at 2.43–2.73 Å
Volume 284.1 Å³ per formula unit, formation energy -2043 kJ/mol

Li2SrCrN3
Space group Pbca (No. 61), 56 atoms in the conventional cell
Cell: a = 7.330 Å, b = 10.469 Å, c = 9.094 Å
Sr ×8; neighbours 7 N at 2.54–3.23 Å
Li ×8; neighbours 4 N at 2.09–2.30 Å
Li ×8; neighbours 3 N at 1.97–2.07 Å
Cr ×8; neighbours 4 N at 1.70–1.89 Å, 1 Cr at 2.48 Å
N ×8; neighbours 2 Cr at 1.86–1.89 Å, 2 Li at 1.97–2.09 Å, 2 Sr at 2.56–2.59 Å
N ×8; neighbours 1 Cr at 1.74 Å, 3 Li at 2.07–2.30 Å, 2 Sr at 2.76–2.87 Å
N ×8; neighbours 1 Cr at 1.70 Å, 2 Li at 1.98–2.09 Å, 3 Sr at 2.54–3.23 Å
Volume 87.2 Å³ per formula unit, formation energy -539 kJ/mol

NaLi5Cr3Ti3P9O36
Space group P1 (No. 1), 114 atoms in the conventional cell
Cell: a = 8.288 Å, b = 8.732 Å, c = 20.469 Å, α = 92.59 °, β = 90.14 °, γ = 118.21 °
Na: neighbours 6 O at 2.47–2.77 Å
Li: neighbours 4 to 5 O at 1.90–2.37 Å
Ti: neighbours 6 O at 1.85–2.05 Å
Cr: neighbours 6 O at 1.90–2.03 Å
P: neighbours 4 O at 1.49–1.57 Å
O: neighbours 1 P at 1.49–1.57 Å, 0 to 2 Li at 1.90–2.37 Å, 0 to 1 Ti at 1.85–2.05 Å, 0 to 1 Cr at 1.90–2.03 Å, 0 to 1 Na at 2.47–2.77 Å
Volume 651.8 Å³ per formula unit, formation energy -14748 kJ/mol

NaLi3Cr2Ti2P6O24
Space group R3 (No. 146), 114 atoms in the conventional cell
Cell: a = 8.298 Å, c = 22.000 Å
Na ×3; neighbours 6 O at 2.37–2.53 Å
Li ×9; neighbours 4 O at 1.88–2.08 Å
Ti ×3; neighbours 6 O at 1.85–2.06 Å
Ti ×3; neighbours 6 O at 1.90–1.95 Å
Cr ×3; neighbours 6 O at 1.91–2.02 Å
Cr ×3; neighbours 6 O at 1.94–2.01 Å
P ×9; neighbours 4 O at 1.52–1.54 Å
P ×9; neighbours 4 O at 1.50–1.55 Å
O ×9; neighbours 1 P at 1.54 Å, 1 Cr at 1.94 Å, 1 Li at 2.08 Å
O ×9; neighbours 1 P at 1.52 Å, 1 Ti at 1.90 Å
O ×9; neighbours 1 P at 1.54 Å, 1 Li at 1.99 Å, 1 Cr at 2.02 Å, 1 Na at 2.53 Å
O ×9; neighbours 1 P at 1.53 Å, 1 Ti at 1.95 Å, 1 Na at 2.37 Å
O ×9; neighbours 1 P at 1.50 Å, 1 Cr at 1.91 Å
O ×9; neighbours 1 P at 1.52 Å, 1 Li at 1.88 Å, 1 Cr at 2.01 Å
O ×9; neighbours 1 P at 1.55 Å, 1 Ti at 1.85 Å
O ×9; neighbours 1 P at 1.54 Å, 1 Li at 2.02 Å, 1 Ti at 2.06 Å
Volume 437.3 Å³ per formula unit, formation energy -9825 kJ/mol